# Mixtures of solids and their lowest-energy products at 0 K (computed)

TcCl4 + Sn -> Tc + SnCl4   −158 ± 11 kJ/mol
Yb2Se3 + 2 K -> K2Se + 2 YbSe   −266 ± 30 kJ/mol
OsTe2 + Pu -> Os + PuTe2   −322 ± 15 kJ/mol
2 AgF + Cu -> 2 Ag + CuF2   −132 ± 10 kJ/mol
2 VCl5 + 2 Pa -> V + 2 PaCl4 + VCl2   −1408 ± 30 kJ/mol
TbI3 + Be: no products of lower energy found
CdF2 + SbF5: no products of lower energy found
2 YbBr3 + Dy -> DyBr2 + 2 YbBr2   −357 ± 17 kJ/mol
BaS + Pb: no products of lower energy found
4 HI + Tc -> 2 H2 + TcI4   −59 ± 50 kJ/mol


SnBr4 + Th -> Sn + ThBr4
Formation energies (eV): SnBr4 −3.85; Th 0.00; Sn 0.00; ThBr4 −9.81.
ΔE = 1×(0.00) + 1×(−9.81) − 1×(−3.85) − 1×(0.00) = −5.96 ± 0.12 eV

PuF4 + PrF3: no products of lower energy found

Tm2Te3 + 3 CuTe -> TmTe3 + TmCu3Te3
Formation energies (eV): Tm2Te3 −8.11; CuTe −0.26; TmTe3 −4.14; TmCu3Te3 −4.92.
ΔE = 1×(−4.14) + 1×(−4.92) − 1×(−8.11) − 3×(−0.26) = −0.17 ± 0.3 eV

PdF4 + TiF4: no products of lower energy found

TaF5 + SmF3: no products of lower energy found

2 NiSe + Hf -> 2 Ni + HfSe2
Formation energies (eV): NiSe −0.812; Hf 0.000; Ni 0.000; HfSe2 −4.607.
ΔE = 2×(0.000) + 1×(−4.607) − 2×(−0.812) − 1×(0.000) ≈ −2.98 ± 0.19 eV

Tm2Se3 + HfSe2: no products of lower energy found

CoF2 + 2 Cs -> Co + 2 CsF
Formation energies (eV): CoF2 −6.976; Cs 0.000; Co 0.000; CsF −5.755.
ΔE = 1×(0.000) + 2×(−5.755) − 1×(−6.976) − 2×(0.000) ≈ −4.53 ± 0.1 eV


MnO + GeO2 = MnGeO3   -0.34 ± 0.08 eV
ReCl4 + OsCl4: no products of lower energy found
CdTe + HgTe: no products of lower energy found
SiS2 + 2 BaS = Ba2SiS4   -1.29 ± 0.16 eV
Sm2Se3 + Ni: no products of lower energy found
3 PdBr2 + 2 Sm = 3 Pd + 2 SmBr3   -13.69 ± 0.2 eV